Relaxed crystal structures (computed, machine-learned potential, ±0.05 eV per atom)

### Ti2OsCo
Space group Fm-3m (No. 225), 16 atoms in the conventional cell
Cell: a = 6.077 Å
Ti ×8; neighbours 4 Os at 2.63 Å, 4 Co at 2.63 Å, 6 Ti at 3.04 Å
Co ×4; neighbours 8 Ti at 2.63 Å, 6 Os at 3.04 Å
Os ×4; neighbours 8 Ti at 2.63 Å, 6 Co at 3.04 Å
Volume 56.1 Å³ per formula unit, formation energy -2.11 eV per formula unit
Same arrangement of atoms: CaYPd2, MgScIr2, Hf2TcRu, Sc2TcZn

---

### NdTa3
Space group Fm-3m (No. 225), 16 atoms in the conventional cell
Cell: a = 6.841 Å
Nd ×4; neighbours 14 Ta at 2.96–3.42 Å, 12 Nd at 4.84 Å
Ta ×8; neighbours 10 Ta at 2.96–3.42 Å, 4 Nd at 2.96 Å
Ta ×4; neighbours 8 Ta at 2.96 Å, 6 Nd at 3.42 Å
Volume 80.0 Å³ per formula unit, formation energy 1.75 eV per formula unit
Same arrangement of atoms: LaAg3

---

### K6MgO4
Space group P6_3mc (No. 186), 22 atoms in the conventional cell
Cell: a = 8.411 Å, c = 6.558 Å
K ×6; neighbours 6 O at 2.73–3.22 Å
K ×6; neighbours 4 O at 2.65–2.76 Å
Mg ×2; neighbours 4 O at 2.00–2.04 Å
O ×2; neighbours 1 Mg at 2.00 Å, 9 K at 2.75–3.22 Å
O ×6; neighbours 1 Mg at 2.04 Å, 7 K at 2.65–2.92 Å
Volume 200.9 Å³ per formula unit, formation energy -17.30 eV per formula unit
Same arrangement of atoms: Rb6CdO4, Na6BeO4, K6CdO4, K6HgS4

---

### BiOF
Space group P-1 (No. 2), 24 atoms in the conventional cell
Cell: a = 3.975 Å, b = 8.296 Å, c = 12.184 Å, α = 109.46 °, β = 90.32 °, γ = 91.32 °
Bi ×2; neighbours 2 O at 2.07–2.86 Å, 6 F at 2.25–2.55 Å
Bi ×2; neighbours 4 O at 2.19–2.77 Å, 4 F at 2.42–2.72 Å
Bi ×2; neighbours 3 O at 2.11–2.30 Å, 4 F at 2.45–2.76 Å
Bi ×2; neighbours 6 O at 2.16–2.88 Å, 1 F at 2.56 Å
O ×2; neighbours 3 Bi at 2.19–2.28 Å
O ×2; neighbours 4 Bi at 2.07–2.88 Å
O ×2; neighbours 4 Bi at 2.24–2.86 Å
O ×2; neighbours 4 Bi at 2.11–2.77 Å
F ×2; neighbours 3 Bi at 2.31–2.54 Å
F ×2; neighbours 4 Bi at 2.46–2.65 Å
F ×2; neighbours 4 Bi at 2.25–2.72 Å
F ×2; neighbours 4 Bi at 2.42–2.76 Å
Volume 47.3 Å³ per formula unit, formation energy -5.05 eV per formula unit